Polymorphs of MnN (calculated, ±1.3 kJ/mol)

A) Pmm2, 21.2 Å³ per formula unit, energy above the lowest 68.6 kJ/mol; a = 2.779 Å, b = 3.050 Å, c = 5.014 Å
   Mn (0.000, 0.500, 0.944): 5 N at 1.98–2.21 Å, 4 Mn at 2.64–2.78 Å
   Mn (0.000, 0.000, 0.373): 4 N at 1.76–1.94 Å, 4 Mn at 2.64–2.78 Å
   N (0.000, 0.500, 0.549): 3 Mn at 1.76–1.98 Å
   N (0.500, 0.000, 0.104): 6 Mn at 1.94–2.21 Å

B) F-43m, 20.3 Å³ per formula unit, energy above the lowest 26.9 kJ/mol; a = 4.334 Å
   Mn (0.750, 0.750, 0.250): 4 N at 1.88 Å
   N (0.000, 0.000, 0.000): 4 Mn at 1.88 Å

C) P6_3mc, 22.4 Å³ per formula unit, energy above the lowest 36.4 kJ/mol; a = 3.157 Å, c = 5.190 Å
   Mn (0.667, 0.333, 0.999): 4 N at 1.93 Å
   N (0.667, 0.333, 0.624): 4 Mn at 1.93 Å

D) Fm-3m, 18.3 Å³ per formula unit, energy above the lowest 0.0 kJ/mol; a = 4.183 Å
   Mn (0.000, 0.000, 0.500): 6 N at 2.09 Å
   N (0.000, 0.500, 0.500): 6 Mn at 2.09 Å


Polymorphs of MnN6O16 (±4 kcal/mol)

a) Pc, 334.6 Å³ per formula unit, relative energy 20.6 kcal/mol; a = 8.465 Å, b = 6.230 Å, c = 15.225 Å, β = 123.5 °
   Mn: 5 O at 2.03–2.35 Å, 1 N at 2.21 Å
   N: 1 to 2 N at 1.29–1.44 Å, 0 to 1 Mn at 2.21 Å, 0 to 2 O at 1.19–1.31 Å
   O: 0 to 1 O at 1.21 Å, 0 to 1 Mn at 2.03–2.35 Å, 0 to 1 N at 1.19–1.31 Å
b) P1, 380.4 Å³ per formula unit, relative energy 0.0 kcal/mol; a = 8.339 Å, b = 9.354 Å, c = 10.357 Å, α = 109.4 °, β = 90.6 °, γ = 92.7 °
   Mn: 4 to 5 O at 1.57–2.63 Å
   N: 0 to 1 N at 1.12 Å, 0 to 2 O at 1.18–1.20 Å
   O: 0 to 1 O at 1.21–1.42 Å, 0 to 1 Mn at 1.57–2.63 Å, 0 to 1 N at 1.18–1.20 Å


Polymorphs of MnNF3 (±3 kJ/mol)

a) Pm-3m, 57.9 Å³ per formula unit, energy above the lowest 16.4 kJ/mol; a = 3.869 Å
   Mn (0.500, 0.500, 0.500): 6 F at 1.93 Å
   N (0.000, 0.000, 0.000): no near neighbours
   F (0.500, 0.500, 0.000): 2 Mn at 1.93 Å
b) P4/mbm, 59.9 Å³ per formula unit, energy above the lowest 0.0 kJ/mol; a = 5.593 Å, c = 3.829 Å
   Mn (0.500, 0.000, 0.000): 6 F at 1.82–2.14 Å
   N (0.000, 0.000, 0.500): no near neighbours
   F (0.270, 0.770, 0.000): 2 Mn at 1.82–2.14 Å
   F (0.500, 0.000, 0.500): 2 Mn at 1.91 Å